## Relaxed crystal structure (calculated, from a machine-learned potential, ±0.03 eV/atom)

### BaMgCuYTiO5
Space group Imm2 (No. 44), 20 atoms in the conventional cell
Cell: a = 3.338 Å, b = 4.104 Å, c = 19.319 Å
Ba ×2 at 0.0000 0.0000 0.0064
Y ×2 at 0.5000 0.5000 0.3036
Mg ×2 at 0.0000 0.0000 0.2048
Ti ×2 at 0.5000 0.5000 0.1242
Cu ×2 at 0.0000 0.0000 0.3943
O ×2 at 0.5000 0.0000 0.1308
O ×2 at 0.0000 0.5000 0.2123
O ×2 at 0.0000 0.5000 0.3847
O ×2 at 0.5000 0.0000 0.2709
O ×2 at 0.5000 0.5000 0.0293
Volume 132.3 Å³ per formula unit, formation energy -2.685 eV/atom